Crystal structures (calculated, ±0.05 eV/atom)

### Na2Ta4Si5SO24
Space group P1 (No. 1), 108 atoms in the conventional cell
Cell: a = 8.759 Å, b = 8.766 Å, c = 22.252 Å, α = 89.68 °, β = 89.80 °, γ = 60.19 °
Na: neighbours 6 O at 2.33–2.72 Å
Ta: neighbours 6 O at 1.84–2.27 Å
Si: neighbours 4 O at 1.59–1.65 Å
S: neighbours 4 O at 1.44–1.49 Å
O: neighbours 0 to 1 S at 1.44–1.49 Å, 1 Ta at 1.84–2.27 Å, 0 to 1 Si at 1.59–1.65 Å, 0 to 1 Na at 2.33–2.72 Å
Volume 494.1 Å³ per formula unit, formation energy -2.882 eV/atom

### Cr8O21
Space group P-1 (No. 2), 29 atoms in the conventional cell
Cell: a = 5.319 Å, b = 6.338 Å, c = 12.102 Å, α = 76.57 °, β = 85.43 °, γ = 83.28 °
Cr ×2; neighbours 4 O at 1.58–1.76 Å
Cr ×2; neighbours 6 O at 1.91–1.98 Å
Cr ×2; neighbours 4 O at 1.64–1.77 Å
Cr ×2; neighbours 5 O at 1.64–2.55 Å
O ×2; neighbours 3 Cr at 1.78–1.98 Å
O ×2; neighbours 1 O at 1.45 Å, 1 Cr at 1.79 Å
O ×2; neighbours 2 Cr at 1.76 Å
O ×2; neighbours 2 Cr at 1.64–1.93 Å
O ×2; neighbours 1 Cr at 1.58 Å
O ×2; neighbours 2 Cr at 1.67–1.91 Å
O ×2; neighbours 2 Cr at 1.64–1.96 Å
O ×2; neighbours 1 Cr at 1.58 Å
O ×2; neighbours 1 O at 1.45 Å, 2 Cr at 1.77–2.55 Å
O ×1; neighbours 2 Cr at 1.75 Å
O ×2; neighbours 2 Cr at 1.64–1.94 Å
Volume 393.5 Å³ per formula unit, formation energy -1.509 eV/atom

### Co6O5F7
Space group P1 (No. 1), 18 atoms in the conventional cell
Cell: a = 4.543 Å, b = 5.494 Å, c = 7.576 Å, α = 87.15 °, β = 89.10 °, γ = 89.52 °
Co ×1; neighbours 3 O at 1.81–1.98 Å, 3 F at 2.03 Å
Co ×1; neighbours 2 O at 1.77–1.92 Å, 4 F at 1.99–2.11 Å
Co ×1; neighbours 3 O at 1.81–2.08 Å, 3 F at 2.01–2.06 Å
Co ×1; neighbours 3 O at 1.82–1.97 Å, 3 F at 2.04–2.11 Å
Co ×1; neighbours 2 O at 1.77–1.94 Å, 4 F at 2.00–2.09 Å
Co ×1; neighbours 2 O at 1.86 Å, 4 F at 1.95–2.09 Å
O ×1; neighbours 3 Co at 1.81–1.96 Å
O ×1; neighbours 3 Co at 1.81–1.94 Å
O ×1; neighbours 3 Co at 1.82–1.98 Å
O ×1; neighbours 3 Co at 1.77–2.08 Å
O ×1; neighbours 3 Co at 1.77–1.98 Å
F ×1; neighbours 3 Co at 2.00–2.04 Å
F ×1; neighbours 3 Co at 1.95–2.10 Å
F ×1; neighbours 3 Co at 2.02–2.11 Å
F ×1; neighbours 3 Co at 1.95–2.03 Å
F ×1; neighbours 3 Co at 1.99–2.06 Å
F ×1; neighbours 3 Co at 2.04–2.09 Å
F ×1; neighbours 3 Co at 2.06–2.11 Å
Volume 188.8 Å³ per formula unit, formation energy -1.657 eV/atom

### BaYb3
Space group I4/mmm (No. 139), 8 atoms in the conventional cell
Cell: a = 5.730 Å, c = 11.181 Å
Ba ×2; neighbours 12 Yb at 4.00–4.05 Å
Yb ×4; neighbours 4 Ba at 4.00 Å, 8 Yb at 4.00–4.05 Å
Yb ×2; neighbours 8 Yb at 4.00 Å, 4 Ba at 4.05 Å
Volume 183.5 Å³ per formula unit, formation energy 0.017 eV/atom
Same arrangement of atoms: KLa3, NaIn3, Tb3Pm, IrPd3